# Relaxed crystal structure (calculated, ±0.05 eV per atom)

### AgH8C2N4S2Cl
Space group P2_1/c (No. 14), 144 atoms in the conventional cell
Cell: a = 5.883 Å, b = 8.149 Å, c = 36.356 Å, β = 92.90 °
Ag ×4; neighbours 3 S at 2.50–2.58 Å, 1 Cl at 2.84 Å
Ag ×4; neighbours 3 S at 2.44–2.53 Å, 1 Cl at 3.10 Å
H ×4; neighbours 1 N at 1.02 Å
H ×4; neighbours 1 N at 1.01 Å
H ×4; neighbours 1 N at 1.01 Å
H ×4; neighbours 1 N at 1.01 Å
H ×4; neighbours 1 N at 1.01 Å
H ×4; neighbours 1 N at 1.02 Å
H ×4; neighbours 1 N at 1.02 Å
H ×4; neighbours 1 N at 1.01 Å
H ×4; neighbours 1 N at 1.01 Å
H ×4; neighbours 1 N at 1.01 Å
H ×4; neighbours 1 N at 1.01 Å
H ×4; neighbours 1 N at 1.01 Å
H ×4; neighbours 1 N at 1.01 Å
H ×4; neighbours 1 N at 1.01 Å
H ×4; neighbours 1 N at 1.01 Å
H ×4; neighbours 1 N at 1.01 Å
C ×4; neighbours 2 N at 1.33 Å, 1 S at 1.72 Å
C ×4; neighbours 2 N at 1.32 Å, 1 S at 1.74 Å
C ×4; neighbours 2 N at 1.32 Å, 1 S at 1.73 Å
C ×4; neighbours 2 N at 1.33 Å, 1 S at 1.72 Å
S ×4; neighbours 1 C at 1.72 Å, 1 Ag at 2.44 Å
S ×4; neighbours 1 C at 1.74 Å, 2 Ag at 2.49–2.54 Å
S ×4; neighbours 1 C at 1.73 Å, 2 Ag at 2.53–2.58 Å
S ×4; neighbours 1 C at 1.72 Å, 1 Ag at 2.50 Å
N ×4; neighbours 2 H at 1.01 Å, 1 C at 1.33 Å
N ×4; neighbours 2 H at 1.01 Å, 1 C at 1.33 Å
N ×4; neighbours 2 H at 1.01 Å, 1 C at 1.32 Å
N ×4; neighbours 2 H at 1.01 Å, 1 C at 1.32 Å
N ×4; neighbours 2 H at 1.01 Å, 1 C at 1.33 Å
N ×4; neighbours 2 H at 1.01 Å, 1 C at 1.32 Å
N ×4; neighbours 2 H at 1.01 Å, 1 C at 1.33 Å
N ×4; neighbours 2 H at 1.01 Å, 1 C at 1.33 Å
Cl ×4; neighbours 1 Ag at 2.84 Å
Cl ×4; neighbours 1 Ag at 3.10 Å
Volume 217.6 Å³ per formula unit, formation energy −4.85 eV per formula unit

* * *

# Relaxed crystal structures (±1.2 kcal/mol per atom)

TlTeF5
Space group Pnma (No. 62), 28 atoms in the conventional cell
Cell: a = 16.659 Å, b = 6.154 Å, c = 4.692 Å
Tl ×4 at 0.4371 0.2500 0.8177; neighbours 4 F at 2.80–2.87 Å
Te ×4 at 0.6652 0.2500 0.5482; neighbours 5 F at 1.89–1.99 Å
F ×8 at 0.3016 0.9689 0.7295; neighbours 1 Te at 1.95 Å, 1 Tl at 2.87 Å
F ×4 at 0.0754 0.2500 0.1995; neighbours 1 Te at 1.89 Å
F ×8 at 0.0954 0.4787 0.7826; neighbours 1 Te at 1.99 Å, 1 Tl at 2.80 Å
Volume 120.2 Å³ per formula unit, formation energy -340 kcal/mol

Pb5V2GeO12
Space group Pm (No. 6), 40 atoms in the conventional cell
Cell: a = 9.966 Å, b = 7.314 Å, c = 10.037 Å, β = 119.68 °
V ×1 at 0.9823 0.5000 0.6035; neighbours 4 O at 1.70–1.75 Å
V ×1 at 0.3778 0.0000 0.9816; neighbours 4 O at 1.69–1.75 Å
V ×1 at 0.6052 0.0000 0.6187; neighbours 4 O at 1.70–1.74 Å
V ×1 at 0.0141 0.0000 0.3950; neighbours 4 O at 1.69–1.74 Å
Ge ×1 at 0.6174 0.5000 0.0146; neighbours 4 O at 1.75 Å
Ge ×1 at 0.4022 0.5000 0.3849; neighbours 4 O at 1.74–1.76 Å
Pb ×2 at 0.3374 0.7369 0.6643; neighbours 9 O at 2.34–3.03 Å
Pb ×2 at 0.6570 0.2495 0.3236; neighbours 8 O at 2.45–2.89 Å
Pb ×1 at 0.9765 0.5000 0.2341; neighbours 5 O at 2.24–2.57 Å
Pb ×1 at 0.2553 0.5000 0.0271; neighbours 5 O at 2.19–2.59 Å
Pb ×1 at 0.7478 0.5000 0.7476; neighbours 6 O at 2.18–2.75 Å
Pb ×1 at 0.9989 0.0000 0.7523; neighbours 6 O at 2.19–2.69 Å
Pb ×1 at 0.7563 0.0000 0.0117; neighbours 6 O at 2.22–2.78 Å
Pb ×1 at 0.2528 0.0000 0.2470; neighbours 6 O at 2.20–2.70 Å
O ×1 at 0.5116 0.5000 0.8142; neighbours 1 Ge at 1.75 Å, 3 Pb at 2.39–2.75 Å
O ×1 at 0.3148 0.5000 0.4982; neighbours 1 Ge at 1.74 Å, 2 Pb at 2.34 Å
O ×1 at 0.1803 0.5000 0.6847; neighbours 1 V at 1.72 Å, 2 Pb at 2.41 Å
O ×1 at 0.4798 0.0000 0.1818; neighbours 1 V at 1.75 Å, 3 Pb at 2.45–2.65 Å
O ×1 at 0.7060 0.0000 0.5200; neighbours 1 V at 1.73 Å, 3 Pb at 2.55–2.69 Å
O ×1 at 0.8137 0.0000 0.2904; neighbours 1 V at 1.74 Å, 3 Pb at 2.53–2.56 Å
O ×1 at 0.5034 0.5000 0.1039; neighbours 1 Ge at 1.76 Å, 3 Pb at 2.19–2.69 Å
O ×1 at 0.6053 0.5000 0.4984; neighbours 1 Ge at 1.76 Å, 3 Pb at 2.18–2.76 Å
O ×1 at 0.8918 0.5000 0.4032; neighbours 1 V at 1.75 Å, 3 Pb at 2.24–2.76 Å
O ×1 at 0.5011 0.0000 0.9064; neighbours 1 V at 1.73 Å, 3 Pb at 2.22–2.89 Å
O ×1 at 0.4062 0.0000 0.4978; neighbours 1 V at 1.74 Å, 3 Pb at 2.20–2.85 Å
O ×1 at 0.0883 0.0000 0.5927; neighbours 1 V at 1.74 Å, 3 Pb at 2.19–2.93 Å
O ×2 at 0.7435 0.6868 0.0919; neighbours 1 Ge at 1.76 Å, 3 Pb at 2.45–2.89 Å
O ×2 at 0.3542 0.6873 0.2596; neighbours 1 Ge at 1.76 Å, 3 Pb at 2.45–2.80 Å
O ×2 at 0.9185 0.6841 0.6590; neighbours 1 V at 1.70 Å, 2 Pb at 2.47–2.64 Å
O ×2 at 0.2592 0.1836 0.9141; neighbours 1 V at 1.69 Å, 3 Pb at 2.59–3.03 Å
O ×2 at 0.6508 0.1854 0.7353; neighbours 1 V at 1.70 Å, 3 Pb at 2.48–2.90 Å
O ×2 at 0.0848 0.1839 0.3472; neighbours 1 V at 1.69 Å, 3 Pb at 2.57–2.98 Å
Volume 317.8 Å³ per formula unit, formation energy -823 kcal/mol

HoTl
Space group Pm-3m (No. 221), 2 atoms in the conventional cell
Cell: a = 3.734 Å
Ho ×1 at 0.0000 0.0000 0.0000; neighbours 8 Tl at 3.23 Å, 6 Ho at 3.73 Å
Tl ×1 at 0.5000 0.5000 0.5000; neighbours 8 Ho at 3.23 Å
Volume 52.0 Å³ per formula unit, formation energy -24 kcal/mol

Ti2CuAl
Space group F-43m (No. 216), 16 atoms in the conventional cell
Cell: a = 6.284 Å
Ti ×4 at 0.0000 0.5000 0.0000; neighbours 4 Ti at 2.72 Å, 4 Al at 2.72 Å, 6 Cu at 3.14 Å
Ti ×4 at 0.2500 0.2500 0.2500; neighbours 4 Cu at 2.72 Å, 4 Ti at 2.72 Å, 6 Al at 3.14 Å
Al ×4 at 0.7500 0.7500 0.7500; neighbours 10 Ti at 2.72–3.14 Å, 4 Cu at 2.72 Å
Cu ×4 at 0.0000 0.5000 0.5000; neighbours 10 Ti at 2.72–3.14 Å, 4 Al at 2.72 Å
Volume 62.0 Å³ per formula unit, formation energy 2 kcal/mol

Mg6HfSn
Space group Amm2 (No. 38), 16 atoms in the conventional cell
Cell: a = 4.985 Å, b = 6.401 Å, c = 10.968 Å
Hf ×2 at 0.0000 0.5000 0.1712; neighbours 2 Sn at 3.03 Å, 10 Mg at 3.12–3.20 Å
Mg ×4 at 0.5000 0.2500 0.0821; neighbours 8 Mg at 3.06–3.20 Å, 2 Hf at 3.12 Å, 2 Sn at 3.13–3.22 Å
Mg ×2 at 0.5000 0.5000 0.8302; neighbours 10 Mg at 3.08–3.19 Å, 2 Sn at 3.20 Å
Mg ×4 at 0.0000 0.2572 0.9207; neighbours 8 Mg at 3.06–3.29 Å, 2 Hf at 3.16–3.19 Å, 2 Sn at 3.16 Å
Mg ×2 at 0.0000 0.5000 0.6656; neighbours 10 Mg at 3.08–3.20 Å, 2 Hf at 3.20 Å
Sn ×2 at 0.5000 0.5000 0.3276; neighbours 2 Hf at 3.03 Å, 10 Mg at 3.13–3.22 Å
Volume 175.0 Å³ per formula unit, formation energy -2 kcal/mol

LiFeVH2P2O10
Space group P-1 (No. 2), 34 atoms in the conventional cell
Cell: a = 5.180 Å, b = 7.287 Å, c = 10.032 Å, α = 103.47 °, β = 99.68 °, γ = 105.81 °
Li ×2 at 0.3431 0.1377 0.2792; neighbours 4 O at 1.91–2.01 Å
V ×2 at 0.7440 0.7429 0.2492; neighbours 6 O at 1.83–2.00 Å
Fe ×1 at 0.0000 0.0000 0.0000; neighbours 6 O at 1.94–2.03 Å
Fe ×1 at 0.5000 0.5000 0.5000; neighbours 6 O at 1.98–2.01 Å
P ×2 at 0.6192 0.2869 0.0604; neighbours 4 O at 1.51–1.56 Å
P ×2 at 0.8873 0.2080 0.4395; neighbours 4 O at 1.52–1.54 Å
H ×2 at 0.1500 0.8045 0.1496; neighbours 1 O at 0.98 Å
H ×2 at 0.3103 0.6482 0.3219; neighbours 1 O at 0.97 Å
O ×2 at 0.8092 0.1696 0.0909; neighbours 1 P at 1.51 Å, 1 Fe at 1.94 Å
O ×2 at 0.3541 0.2154 0.1066; neighbours 1 P at 1.52 Å, 1 Li at 1.95 Å, 1 Fe at 1.99 Å
O ×2 at 0.4398 0.7268 0.0983; neighbours 1 P at 1.54 Å, 1 V at 1.95 Å
O ×2 at 0.7726 0.5103 0.1454; neighbours 1 P at 1.56 Å, 1 V at 1.83 Å
O ×2 at 0.7195 0.9923 0.3496; neighbours 1 P at 1.54 Å, 1 V at 1.91 Å
O ×2 at 0.0339 0.8886 0.1679; neighbours 1 H at 0.98 Å, 1 Li at 1.99 Å, 1 V at 2.00 Å, 1 Fe at 2.03 Å
O ×2 at 0.1583 0.2750 0.3971; neighbours 1 P at 1.52 Å, 1 Li at 1.91 Å, 1 Fe at 1.98 Å
O ×2 at 0.4787 0.6125 0.3351; neighbours 1 H at 0.97 Å, 1 V at 1.90 Å, 1 Fe at 2.01 Å
O ×2 at 0.7007 0.3312 0.4097; neighbours 1 P at 1.53 Å, 1 Fe at 1.98 Å, 1 Li at 2.01 Å
O ×2 at 0.0547 0.7755 0.4016; neighbours 1 P at 1.54 Å, 1 V at 1.94 Å
Volume 171.6 Å³ per formula unit, formation energy -859 kcal/mol

HfFe2Si2
Space group Pbcm (No. 57), 20 atoms in the conventional cell
Cell: a = 7.419 Å, b = 7.036 Å, c = 5.014 Å
Hf ×4 at 0.7506 0.4051 0.7500; neighbours 8 Si at 2.69–3.09 Å, 8 Fe at 2.77–3.16 Å, 2 Hf at 3.32 Å
Fe ×4 at 0.8903 0.0158 0.7500; neighbours 5 Si at 2.27–2.40 Å, 4 Hf at 2.77–2.93 Å, 4 Fe at 3.00–3.06 Å
Fe ×4 at 0.3882 0.2500 0.0000; neighbours 5 Si at 2.38–2.47 Å, 4 Fe at 2.51–3.06 Å, 4 Hf at 2.92–3.16 Å
Si ×4 at 0.5854 0.0504 0.7500; neighbours 5 Fe at 2.27–2.46 Å, 4 Hf at 2.69–2.81 Å
Si ×4 at 0.0550 0.2500 0.0000; neighbours 5 Fe at 2.29–2.47 Å, 2 Si at 2.51 Å, 4 Hf at 2.80–3.09 Å
Volume 65.4 Å³ per formula unit, formation energy -70 kcal/mol

MgMo2WSe4S2
Space group P1 (No. 1), 10 atoms in the conventional cell
Cell: a = 3.233 Å, b = 3.233 Å, c = 32.245 Å, α = 87.82 °, β = 87.77 °, γ = 60.00 °
Mg ×1 at 0.2587 0.1911 0.2397; neighbours 1 S at 2.74 Å, 1 Se at 2.83 Å
Mo ×1 at 0.6355 0.5526 0.0994; neighbours 6 Se at 2.51 Å
Mo ×1 at 0.1761 0.1062 0.5681; neighbours 6 Se at 2.51 Å
W ×1 at 0.8889 0.8240 0.3727; neighbours 6 S at 2.42 Å
Se ×1 at 0.3161 0.2321 0.0473; neighbours 3 Mo at 2.51 Å
Se ×1 at 0.8566 0.7857 0.5160; neighbours 3 Mo at 2.51 Å
Se ×1 at 0.2883 0.2064 0.1518; neighbours 3 Mo at 2.52 Å, 1 Mg at 2.83 Å
Se ×1 at 0.8290 0.7600 0.6202; neighbours 3 Mo at 2.51 Å
S ×1 at 0.2096 0.1456 0.4204; neighbours 3 W at 2.42 Å
S ×1 at 0.2350 0.1692 0.3247; neighbours 3 W at 2.42 Å, 1 Mg at 2.74 Å
Volume 291.6 Å³ per formula unit, formation energy -156 kcal/mol